Polymorphs of Rb2MgBi2O5 (calculated, machine-learned potential, ±7 meV/atom)

1) Cm, 190.7 Å³ per formula unit, energy above the lowest 0 meV/atom; a = 11.458 Å, b = 4.358 Å, c = 7.770 Å, β = 100.5 °
   Rb: 6 to 9 O at 2.83–3.61 Å
   Mg: 5 O at 1.96–2.24 Å
   Bi: 4 O at 1.99–2.30 Å
   O: 0 to 2 Mg at 1.96–2.24 Å, 1 to 2 Bi at 1.99–2.30 Å, 1 to 4 Rb at 2.83–3.61 Å

2) P1, 196.3 Å³ per formula unit, energy above the lowest 23 meV/atom; a = 3.525 Å, b = 5.323 Å, c = 10.769 Å, α = 103.6 °, β = 90.0 °, γ = 91.5 °
   Rb: 4 to 7 O at 2.72–3.17 Å
   Mg: 4 O at 1.95–2.02 Å
   Bi: 3 to 5 O at 1.98–2.62 Å
   O: 0 to 2 Mg at 1.95–2.02 Å, 1 to 2 Bi at 1.98–2.62 Å, 1 to 4 Rb at 2.72–3.17 Å


Polymorphs of Rb2MgCu4H5S4O20 (±20 kJ/mol)

1) P1, 410.2 Å³ per formula unit, energy above the lowest 0.0 kJ/mol; a = 6.226 Å, b = 7.800 Å, c = 9.142 Å, α = 67.9 °, β = 85.8 °, γ = 89.7 °
   Rb: 11 to 12 O at 2.76–3.67 Å
   Mg: 5 O at 1.92–2.21 Å
   Cu: 4 to 6 O at 1.91–2.34 Å
   H: 1 O at 0.97–0.99 Å
   S: 4 O at 1.44–1.53 Å
   O: 0 to 1 S at 1.44–1.53 Å, 0 to 2 Cu at 1.91–2.34 Å, 0 to 3 Rb at 2.76–3.67 Å, 0 to 1 Mg at 1.92–2.21 Å, 0 to 2 H at 0.97–0.99 Å

2) P1, 435.8 Å³ per formula unit, energy above the lowest 29.6 kJ/mol; a = 5.941 Å, b = 8.860 Å, c = 9.188 Å, α = 115.1 °, β = 93.7 °, γ = 92.1 °
   Rb: 9 to 11 O at 2.72–3.65 Å
   Mg: 6 O at 2.03–2.17 Å
   Cu: 3 to 5 O at 1.85–2.33 Å
   H: 1 O at 0.97–1.02 Å
   S: 4 O at 1.44–1.51 Å
   O: 0 to 1 S at 1.44–1.51 Å, 0 to 2 Cu at 1.85–2.33 Å, 0 to 3 Rb at 2.72–3.65 Å, 0 to 1 Mg at 2.03–2.17 Å, 0 to 2 H at 0.97–1.02 Å

3) P1, 414.7 Å³ per formula unit, energy above the lowest 36.4 kJ/mol; a = 6.281 Å, b = 7.966 Å, c = 9.138 Å, α = 65.1 °, β = 89.2 °, γ = 88.5 °
   Rb: 10 to 11 O at 2.73–3.67 Å
   Mg: 4 O at 1.89–2.01 Å
   Cu: 4 to 6 O at 1.88–2.47 Å
   H: 1 O at 0.97–1.01 Å
   S: 4 O at 1.45–1.51 Å
   O: 0 to 1 S at 1.45–1.51 Å, 0 to 2 Cu at 1.88–2.47 Å, 0 to 3 Rb at 2.73–3.67 Å, 0 to 1 Mg at 1.89–2.01 Å, 0 to 2 H at 0.97–1.01 Å

4) P1, 407.9 Å³ per formula unit, energy above the lowest 24.8 kJ/mol; a = 6.251 Å, b = 7.754 Å, c = 9.080 Å, α = 68.2 °, β = 86.7 °, γ = 89.7 °
   Rb: 11 O at 2.74–3.52 Å
   Mg: 5 O at 1.94–2.18 Å
   Cu: 4 to 6 O at 1.91–2.31 Å
   H: 1 O at 0.97–1.06 Å
   S: 4 O at 1.44–1.53 Å
   O: 0 to 1 S at 1.44–1.53 Å, 0 to 2 Cu at 1.91–2.31 Å, 0 to 3 Rb at 2.74–3.52 Å, 0 to 1 Mg at 1.94–2.18 Å, 0 to 2 H at 0.97–1.06 Å


Polymorphs of Rb2MgFe2O4 (±7 meV/atom)

A) C2/m, 151.7 Å³ per formula unit, energy above the lowest 127 meV/atom
   Rb: 6 O at 2.78–3.11 Å
   Mg: 4 O at 2.10 Å
   Fe: 3 O at 1.86–1.90 Å, 1 Fe at 2.44 Å
   O: 1 to 2 Fe at 1.86–1.90 Å, 0 to 2 Mg at 2.10 Å, 3 Rb at 2.78–3.11 Å
B) P1, 157.5 Å³ per formula unit, energy above the lowest 0 meV/atom
   Rb: 7 O at 2.74–3.76 Å
   Mg: 4 O at 1.94–2.05 Å
   Fe: 3 to 4 O at 1.86–2.13 Å
   O: 1 to 2 Fe at 1.86–2.13 Å, 1 Mg at 1.94–2.05 Å, 3 to 4 Rb at 2.74–3.76 Å
C) P1, 161.0 Å³ per formula unit, energy above the lowest 15 meV/atom
   Rb: 6 to 7 O at 2.76–3.76 Å
   Mg: 4 O at 1.91–2.05 Å
   Fe: 2 to 4 O at 1.81–2.03 Å
   O: 1 to 2 Fe at 1.81–2.03 Å, 1 Mg at 1.91–2.05 Å, 3 to 4 Rb at 2.76–3.76 Å
D) P1, 164.3 Å³ per formula unit, energy above the lowest 125 meV/atom
   Rb: 5 to 6 O at 2.70–3.40 Å
   Mg: 4 O at 1.90–2.14 Å
   Fe: 4 O at 1.88–2.22 Å
   O: 1 Mg at 1.90–2.14 Å, 2 Fe at 1.88–2.22 Å, 2 to 3 Rb at 2.70–3.40 Å
E) C2, 145.3 Å³ per formula unit, energy above the lowest 39 meV/atom
   Rb: 8 to 10 O at 2.82–3.66 Å
   Mg: 4 O at 1.96–2.01 Å
   Fe: 4 O at 2.00–2.05 Å
   O: 2 Fe at 2.00–2.05 Å, 1 Mg at 1.96–2.01 Å, 4 to 5 Rb at 2.82–3.66 Å


Polymorphs of Rb2MgH4 (±1.1 kcal/mol)

A) C2/m, 117.3 Å³ per formula unit, energy above the lowest 0.0 kcal/mol; a = 5.799 Å, b = 5.803 Å, c = 7.541 Å, β = 112.4 °
   Rb: 9 H at 2.88–2.97 Å
   Mg: 6 H at 1.98–2.05 Å
   H: 1 to 2 Mg at 1.98–2.05 Å, 4 to 5 Rb at 2.88–2.97 Å
B) P-1, 136.8 Å³ per formula unit, energy above the lowest 7.3 kcal/mol; a = 7.283 Å, b = 7.349 Å, c = 10.729 Å, α = 72.3 °, β = 89.9 °, γ = 90.0 °
   Rb: 8 to 9 H at 2.80–3.39 Å
   Mg: 4 H at 1.84–1.86 Å
   H: 1 Mg at 1.84–1.86 Å, 4 to 5 Rb at 2.80–3.39 Å
C) P-1, 139.6 Å³ per formula unit, energy above the lowest 8.9 kcal/mol; a = 6.266 Å, b = 8.030 Å, c = 11.654 Å, α = 107.8 °, β = 90.2 °, γ = 90.1 °
   Rb: 8 to 9 H at 2.79–3.33 Å
   Mg: 4 H at 1.82–1.90 Å
   H: 1 Mg at 1.82–1.90 Å, 4 to 5 Rb at 2.79–3.33 Å
D) Pnma, 138.3 Å³ per formula unit, energy above the lowest 4.8 kcal/mol; a = 8.045 Å, b = 6.256 Å, c = 10.989 Å
   Rb: 9 to 10 H at 2.76–3.45 Å
   Mg: 4 H at 1.82–1.85 Å
   H: 1 Mg at 1.82–1.85 Å, 4 to 5 Rb at 2.76–3.45 Å
E) Cmcm, 182.9 Å³ per formula unit, energy above the lowest 20.3 kcal/mol; a = 8.107 Å, b = 10.387 Å, c = 8.686 Å
   Rb: 6 H at 2.73–3.54 Å
   Mg: 4 H at 1.82–1.86 Å
   H: 1 Mg at 1.82–1.86 Å, 3 Rb at 2.73–3.54 Å


Polymorphs of Rb2MnF6 (±7 meV/atom)

A) Fm-3m, 147.7 Å³ per formula unit, relative energy 2 meV/atom; a = 8.391 Å
   Rb (0.250, 0.750, 0.750): 12 F at 2.98 Å
   Mn (0.500, 0.000, 0.000): 6 F at 1.80 Å
   F (0.000, 0.285, 0.000): 1 Mn at 1.80 Å, 4 Rb at 2.98 Å
B) P6_3mc, 141.1 Å³ per formula unit, relative energy 0 meV/atom; a = 5.854 Å, c = 9.508 Å
   Rb (0.333, 0.667, 0.874): 12 F at 2.90–2.96 Å
   Rb (0.000, 0.000, 0.099): 12 F at 2.94–3.12 Å
   Mn (0.667, 0.333, 0.756): 6 F at 1.80 Å
   F (0.478, 0.955, 0.145): 1 Mn at 1.80 Å, 4 Rb at 2.90–2.97 Å
   F (0.815, 0.630, 0.861): 1 Mn at 1.81 Å, 4 Rb at 2.94–3.12 Å


Polymorphs of Rb2MnV2Cl2O6 (±8 kJ/mol)

a) P1, 247.2 Å³ per formula unit, relative energy 234.8 kJ/mol; a = 5.368 Å, b = 8.628 Å, c = 11.119 Å, α = 99.0 °, β = 96.7 °, γ = 100.5 °
   Rb: 3 to 7 O at 2.70–3.51 Å, 1 to 5 Cl at 3.12–3.89 Å
   Mn: 4 O at 1.67–2.62 Å, 1 to 2 Cl at 2.42–2.91 Å
   V: 4 O at 1.61–2.01 Å, 0 to 1 Cl at 2.27–2.35 Å, 0 to 1 V at 2.70 Å
   Cl: 0 to 2 Mn at 2.42–2.91 Å, 1 to 4 Rb at 3.12–3.89 Å, 0 to 1 V at 2.27–2.35 Å
   O: 0 to 2 V at 1.61–2.01 Å, 0 to 4 Rb at 2.70–3.51 Å, 0 to 2 Mn at 1.67–2.62 Å
b) Iba2, 242.5 Å³ per formula unit, relative energy 10.4 kJ/mol; a = 5.361 Å, b = 17.663 Å, c = 10.245 Å
   Rb: 7 O at 2.86–3.57 Å, 4 Cl at 3.29–3.52 Å
   Mn: 2 O at 2.07 Å, 4 Cl at 2.52–2.68 Å
   V: 4 O at 1.62–1.80 Å
   Cl: 2 Mn at 2.52–2.68 Å, 4 Rb at 3.29–3.52 Å
   O: 1 to 2 V at 1.62–1.80 Å, 2 to 3 Rb at 2.86–3.57 Å, 0 to 1 Mn at 2.07 Å
c) Cm, 238.7 Å³ per formula unit, relative energy 0.0 kJ/mol; a = 5.368 Å, b = 17.495 Å, c = 5.083 Å, β = 90.6 °
   Rb: 7 O at 2.89–3.62 Å, 4 Cl at 3.32–3.67 Å
   Mn: 2 O at 2.07 Å, 4 Cl at 2.51–2.79 Å
   V: 4 O at 1.63–1.81 Å
   Cl: 2 Mn at 2.51–2.79 Å, 4 Rb at 3.32–3.67 Å
   O: 1 to 2 V at 1.63–1.81 Å, 0 to 1 Mn at 2.07 Å, 2 to 3 Rb at 2.89–3.62 Å